# Relaxed crystal structures (computed, from a machine-learned potential, ±5 kJ/mol per atom)

### LaAg3
Space group Fm-3m (No. 225), 16 atoms in the conventional cell
Cell: a = 7.087 Å
La ×4 at 0.0000 0.0000 0.5000; neighbours 14 Ag at 3.07–3.54 Å, 12 La at 5.01 Å
Ag ×8 at 0.2500 0.2500 0.7500; neighbours 10 Ag at 3.07–3.54 Å, 4 La at 3.07 Å
Ag ×4 at 0.0000 0.0000 0.0000; neighbours 8 Ag at 3.07 Å, 6 La at 3.54 Å
Volume 89.0 Å³ per formula unit, formation energy -49 kJ/mol

### NiH12GeO6F6
Space group P1 (No. 1), 26 atoms in the conventional cell
Cell: a = 6.219 Å, b = 6.336 Å, c = 6.758 Å, α = 71.84 °, β = 64.61 °, γ = 80.28 °
Ni ×1 at 0.1285 0.9388 0.0592; neighbours 4 F at 1.96–2.10 Å, 2 O at 2.05–2.17 Å
Ge ×1 at 0.3679 0.2252 0.5660; neighbours 3 F at 1.74–1.83 Å, 3 O at 1.85–1.96 Å
H ×1 at 0.9836 0.2205 0.5157; neighbours 1 O at 0.98 Å
H ×1 at 0.9295 0.2130 0.7719; neighbours 1 O at 1.01 Å
H ×1 at 0.1945 0.8662 0.6713; neighbours 1 O at 0.97 Å
H ×1 at 0.3115 0.1262 0.2718; neighbours 1 O at 1.04 Å
H ×1 at 0.0556 0.5058 0.8490; neighbours 1 O at 0.97 Å
H ×1 at 0.4164 0.6038 0.0364; neighbours 1 O at 0.97 Å
H ×1 at 0.8873 0.6545 0.9975; neighbours 1 O at 0.98 Å
H ×1 at 0.4088 0.6846 0.2272; neighbours 1 O at 0.98 Å
H ×1 at 0.5627 0.7722 0.6440; neighbours 1 O at 0.99 Å
H ×1 at 0.6046 0.1673 0.1778; neighbours 1 O at 1.01 Å
H ×1 at 0.7968 0.6658 0.4513; neighbours 1 O at 1.05 Å
H ×1 at 0.7949 0.6645 0.7044; neighbours 1 O at 1.00 Å
O ×1 at 0.9511 0.6370 0.8439; neighbours 2 H at 0.97 Å
O ×1 at 0.0337 0.2790 0.6068; neighbours 2 H at 0.98–1.01 Å, 1 Ge at 1.96 Å
O ×1 at 0.4369 0.2167 0.2699; neighbours 2 H at 1.01–1.04 Å, 1 Ge at 1.87 Å
O ×1 at 0.3019 0.9279 0.7075; neighbours 1 H at 0.97 Å, 1 Ge at 1.85 Å, 1 Ni at 2.17 Å
O ×1 at 0.6943 0.6578 0.6236; neighbours 3 H at 0.99–1.05 Å
O ×1 at 0.4212 0.7392 0.0709; neighbours 2 H at 0.97 Å, 1 Ni at 2.05 Å
F ×1 at 0.3908 0.5174 0.4777; neighbours 1 Ge at 1.77 Å
F ×1 at 0.6651 0.1726 0.5279; neighbours 1 Ge at 1.74 Å
F ×1 at 0.2750 0.2481 0.8550; neighbours 1 Ge at 1.83 Å, 1 Ni at 2.10 Å
F ×1 at 0.9311 0.6772 0.2295; neighbours 1 Ni at 1.97 Å
F ×1 at 0.1164 0.0133 0.3237; neighbours 1 Ni at 1.96 Å
F ×1 at 0.8399 0.1055 0.0202; neighbours 1 Ni at 2.00 Å
Volume 228.4 Å³ per formula unit, formation energy -3830 kJ/mol

### Na7Mg3HfP5SO24
Space group P1 (No. 1), 123 atoms in the conventional cell
Cell: a = 8.895 Å, b = 8.898 Å, c = 21.526 Å, α = 90.31 °, β = 90.26 °, γ = 119.93 °
Na: neighbours 5 to 9 O at 2.25–3.03 Å
Hf: neighbours 6 O at 1.98–2.15 Å
Mg: neighbours 6 O at 1.96–2.47 Å
P: neighbours 4 O at 1.50–1.59 Å
S: neighbours 4 O at 1.45–1.50 Å
O: neighbours 0 to 1 P at 1.50–1.59 Å, 0 to 1 Mg at 1.96–2.47 Å, 1 to 3 Na at 2.25–3.03 Å, 0 to 1 S at 1.45–1.50 Å, 0 to 1 Hf at 1.98–2.15 Å
Volume 492.1 Å³ per formula unit, formation energy -10747 kJ/mol

### Tl2Ba2Mg3Ni4O12
Space group I-4m2 (No. 119), 46 atoms in the conventional cell
Cell: a = 3.635 Å, c = 43.420 Å
Ba ×4 at 0.5000 0.5000 0.6544; neighbours 9 O at 2.59–3.24 Å
Mg ×4 at 0.5000 0.5000 0.5728; neighbours 6 O at 2.04–2.49 Å
Mg ×2 at 0.5000 0.5000 0.5000; neighbours 4 O at 2.08 Å
Tl ×4 at 0.0000 0.0000 0.7229; neighbours 6 O at 2.02–2.58 Å
Ni ×4 at 0.0000 0.0000 0.5350; neighbours 4 O at 1.88 Å
Ni ×4 at 0.5000 0.5000 0.8966; neighbours 4 O at 1.86 Å
O ×4 at 0.0000 0.5000 0.9056; neighbours 2 Ni at 1.86 Å, 2 Mg at 2.04 Å, 2 Ba at 3.18 Å
O ×4 at 0.5000 0.0000 0.5464; neighbours 2 Ni at 1.88 Å, 2 Mg at 2.15 Å
O ×4 at 0.5000 0.5000 0.7289; neighbours 5 Tl at 2.09–2.58 Å, 1 Ba at 3.24 Å
O ×4 at 0.5000 0.0000 0.6120; neighbours 2 Ni at 1.86 Å, 2 Mg at 2.49 Å, 2 Ba at 2.59 Å
O ×4 at 0.5000 0.5000 0.8235; neighbours 1 Tl at 2.02 Å, 4 Ba at 2.74 Å
O ×4 at 0.0000 0.5000 0.5233; neighbours 2 Ni at 1.89 Å, 2 Mg at 2.08 Å
Volume 286.8 Å³ per formula unit, formation energy -3945 kJ/mol